## Crystal structure (calculated, ±3 kJ/mol per atom)

K4CuV5ClO15
Space group P4 (No. 75), 26 atoms in the conventional cell
Cell: a = 8.857 Å, c = 5.362 Å
K ×4 at 0.1533 0.6845 0.4276; neighbours 8 O at 2.81–3.31 Å, 1 Cl at 3.18 Å
V ×4 at 0.8607 0.6287 0.8952; neighbours 4 O at 1.64–1.81 Å
V ×1 at 0.5000 0.5000 0.8556; neighbours 5 O at 1.59–1.87 Å
Cu ×1 at 0.0000 0.0000 0.8371; neighbours 4 O at 1.95 Å, 2 Cl at 2.51–2.85 Å
Cl ×1 at 0.0000 0.0000 0.3048; neighbours 2 Cu at 2.51–2.85 Å, 4 K at 3.18 Å
O ×4 at 0.9066 0.8021 0.7988; neighbours 1 V at 1.67 Å, 1 Cu at 1.95 Å, 2 K at 2.83–3.13 Å
O ×2 at 0.0000 0.5000 0.7713; neighbours 2 V at 1.81 Å, 2 K at 2.81 Å
O ×4 at 0.4153 0.6850 0.7625; neighbours 2 V at 1.75–1.87 Å, 2 K at 2.93–3.31 Å
O ×4 at 0.6173 0.1429 0.1999; neighbours 1 V at 1.64 Å, 3 K at 2.82–2.95 Å
O ×1 at 0.5000 0.5000 0.1515; neighbours 1 V at 1.59 Å
Volume 420.6 Å³ per formula unit, formation energy -5731 kJ/mol